Relaxed crystal structures (computed, from a machine-learned potential, ±1.2 kcal/mol per atom)

### Li7Mn5O12
Space group P1 (No. 1), 24 atoms in the conventional cell
Cell: a = 5.867 Å, b = 5.867 Å, c = 6.333 Å, α = 103.15 °, β = 103.24 °, γ = 91.68 °
Li ×1 at 0.1864 0.1513 0.6738; neighbours 6 O at 2.02–2.45 Å
Li ×1 at 0.3358 0.8317 0.3230; neighbours 6 O at 2.04–2.20 Å
Li ×1 at 0.5073 0.5085 0.0036; neighbours 6 O at 2.06–2.29 Å
Li ×1 at 0.8071 0.8518 0.3262; neighbours 5 O at 1.96–2.14 Å
Li ×1 at 0.0010 0.4970 0.0002; neighbours 6 O at 2.04–2.13 Å
Li ×1 at 0.6655 0.1702 0.6763; neighbours 6 O at 2.04–2.18 Å
Li ×1 at 0.4976 0.0012 0.0004; neighbours 6 O at 2.01–2.13 Å
Mn ×1 at 0.3408 0.3241 0.3301; neighbours 6 O at 1.90–2.14 Å
Mn ×1 at 0.9974 0.9973 0.0046; neighbours 6 O at 1.88–1.93 Å
Mn ×1 at 0.6617 0.6775 0.6652; neighbours 6 O at 1.89–1.98 Å
Mn ×1 at 0.8312 0.3303 0.3299; neighbours 6 O at 1.89–2.18 Å
Mn ×1 at 0.1691 0.6687 0.6690; neighbours 6 O at 1.89–2.20 Å
O ×1 at 0.0977 0.5482 0.3472; neighbours 3 Mn at 1.94–1.97 Å, 2 Li at 2.09–2.20 Å
O ×1 at 0.2342 0.2329 0.0094; neighbours 2 Mn at 1.92 Å, 4 Li at 2.02–2.26 Å
O ×1 at 0.4207 0.8839 0.6642; neighbours 2 Mn at 1.89–1.92 Å, 4 Li at 2.02–2.15 Å
O ×1 at 0.7755 0.2323 0.0156; neighbours 2 Mn at 1.89–1.92 Å, 4 Li at 2.04–2.29 Å
O ×1 at 0.8975 0.9190 0.6831; neighbours 3 Mn at 1.92–2.20 Å, 3 Li at 2.04–2.16 Å
O ×1 at 0.5912 0.6023 0.3474; neighbours 3 Mn at 1.90–2.16 Å, 3 Li at 1.96–2.06 Å
O ×1 at 0.2223 0.7641 0.9833; neighbours 2 Mn at 1.89–1.93 Å, 4 Li at 2.04–2.28 Å
O ×1 at 0.4396 0.4259 0.6605; neighbours 3 Mn at 1.93–2.17 Å, 3 Li at 2.04–2.19 Å
O ×1 at 0.5825 0.1159 0.3346; neighbours 2 Mn at 1.90 Å, 4 Li at 2.01–2.15 Å
O ×1 at 0.9047 0.4501 0.6541; neighbours 3 Mn at 1.95–1.98 Å, 3 Li at 2.09–2.45 Å
O ×1 at 0.0770 0.0596 0.3181; neighbours 3 Mn at 1.88–2.18 Å, 3 Li at 1.99–2.13 Å
O ×1 at 0.7562 0.7563 0.9802; neighbours 2 Mn at 1.89–1.93 Å, 4 Li at 2.08–2.13 Å
Volume 205.9 Å³ per formula unit, formation energy -1204 kcal/mol

---

### Ca7Ni4Sn13
Space group P4/m (No. 83), 24 atoms in the conventional cell
Cell: a = 11.114 Å, c = 4.588 Å
Ca ×4 at 0.3368 0.6709 0.0000; neighbours 9 Sn at 3.16–3.49 Å, 2 Ni at 3.39 Å, 4 Ca at 3.71–4.20 Å
Ca ×1 at 0.0000 0.0000 0.5000; neighbours 12 Sn at 3.23–3.38 Å, 4 Ni at 3.34 Å
Ca ×2 at 0.5000 0.0000 0.0000; neighbours 10 Sn at 3.32–3.55 Å, 4 Ni at 3.64 Å, 4 Ca at 4.08–4.20 Å
Ni ×4 at 0.2758 0.1192 0.5000; neighbours 5 Sn at 2.53–2.58 Å, 5 Ca at 3.34–3.64 Å
Sn ×4 at 0.5170 0.7845 0.5000; neighbours 1 Ni at 2.54 Å, 2 Sn at 2.85–3.17 Å, 6 Ca at 3.16–3.32 Å
Sn ×4 at 0.7167 0.1111 0.5000; neighbours 2 Ni at 2.56–2.58 Å, 5 Sn at 2.85–3.38 Å, 5 Ca at 3.38–3.55 Å
Sn ×4 at 0.0746 0.8096 0.0000; neighbours 2 Ni at 2.53 Å, 6 Sn at 3.21–3.38 Å, 4 Ca at 3.23–3.54 Å
Sn ×1 at 0.5000 0.5000 0.5000; neighbours 4 Sn at 3.17 Å, 8 Ca at 3.49 Å
Volume 566.7 Å³ per formula unit, formation energy -297 kcal/mol

---

### Ba4Cu3Si20
Space group Pm-3n (No. 223), 54 atoms in the conventional cell
Cell: a = 10.270 Å
Ba ×2 at 0.0000 0.0000 0.0000; neighbours 20 Si at 3.27–3.42 Å
Ba ×6 at 0.2500 0.0000 0.5000; neighbours 20 Si at 3.44–3.96 Å, 4 Cu at 3.63 Å, 2 Ba at 5.14 Å
Cu ×6 at 0.2500 0.5000 0.0000; neighbours 4 Si at 2.36 Å, 4 Ba at 3.63 Å
Si ×24 at 0.0000 0.1188 0.3113; neighbours 1 Cu at 2.36 Å, 3 Si at 2.39–2.44 Å, 4 Ba at 3.42–3.96 Å
Si ×16 at 0.1836 0.1836 0.1836; neighbours 4 Si at 2.36–2.39 Å, 4 Ba at 3.27–3.82 Å
Volume 541.6 Å³ per formula unit, formation energy -151 kcal/mol
Same arrangement of atoms: Ba4Au3Si20, Ba4Cu3Ge20, Rb4Hg3Ge20, Ba4Ni3Ge20